## Crystal structures (calculated, ±1.2 kcal/mol per atom)

### Ba2Mn2Sb2O
Space group P6_3/mmc (No. 194), 14 atoms in the conventional cell
Cell: a = 4.712 Å, c = 19.890 Å
Ba ×2 at 0.0000 0.0000 0.5000; neighbours 6 Sb at 3.52 Å, 6 Mn at 4.03 Å, 8 Ba at 4.71–4.97 Å
Ba ×2 at 0.0000 0.0000 0.7500; neighbours 3 O at 2.72 Å, 6 Sb at 3.86 Å, 2 Ba at 4.97 Å
Mn ×4 at 0.6667 0.3333 0.3508; neighbours 1 O at 2.01 Å, 3 Sb at 2.82 Å, 3 Ba at 4.03 Å
Sb ×4 at 0.6667 0.3333 0.6122; neighbours 3 Mn at 2.82 Å, 6 Ba at 3.52–3.86 Å
O ×2 at 0.6667 0.3333 0.2500; neighbours 2 Mn at 2.01 Å, 3 Ba at 2.72 Å
Volume 191.2 Å³ per formula unit, formation energy -223 kcal/mol

---

### Sr3Sn5
Space group Cmcm (No. 63), 32 atoms in the conventional cell
Cell: a = 10.582 Å, b = 8.533 Å, c = 10.810 Å
Sr ×4 at 0.5000 0.1470 0.2500; neighbours 9 Sn at 3.30–3.71 Å, 8 Sr at 4.33–4.58 Å
Sr ×8 at 0.7028 0.5000 0.0000; neighbours 10 Sn at 3.40–3.66 Å, 7 Sr at 4.29–4.58 Å
Sn ×4 at 0.5000 0.5428 0.2500; neighbours 4 Sn at 2.99–3.13 Å, 5 Sr at 3.38–3.47 Å
Sn ×8 at 0.3000 0.7900 0.2500; neighbours 3 Sn at 2.99 Å, 6 Sr at 3.40–3.71 Å
Sn ×8 at 0.5000 0.1868 0.5539; neighbours 4 Sn at 3.00–3.39 Å, 6 Sr at 3.30–3.57 Å
Volume 244.0 Å³ per formula unit, formation energy -117 kcal/mol

---

### H4NClO2
Space group P-42_1m (No. 113), 16 atoms in the conventional cell
Cell: a = 6.291 Å, c = 3.704 Å
H ×8 at 0.4612 0.3712 0.8393; neighbours 1 N at 1.03 Å
N ×2 at 0.5000 0.5000 0.0000; neighbours 4 H at 1.03 Å
Cl ×2 at 0.5000 0.0000 0.3598; neighbours 2 O at 1.57 Å
O ×4 at 0.1462 0.6462 0.4030; neighbours 1 Cl at 1.57 Å
Volume 73.3 Å³ per formula unit, formation energy -66 kcal/mol

---

### LiFe2O4
Space group P1 (No. 1), 14 atoms in the conventional cell
Cell: a = 5.012 Å, b = 5.605 Å, c = 5.707 Å, α = 61.78 °, β = 89.22 °, γ = 89.77 °
Li ×1 at 0.7607 0.8557 0.1448; neighbours 6 O at 1.99–2.38 Å
Li ×1 at 0.2237 0.1448 0.8597; neighbours 6 O at 1.97–2.39 Å
Fe ×1 at 0.7524 0.5877 0.8492; neighbours 6 O at 1.91–2.13 Å
Fe ×1 at 0.7516 0.1528 0.3993; neighbours 6 O at 1.91–2.12 Å
Fe ×1 at 0.2522 0.8607 0.6065; neighbours 6 O at 1.82–1.94 Å
Fe ×1 at 0.2508 0.4112 0.1486; neighbours 6 O at 1.91–2.16 Å
O ×1 at 0.0760 0.7567 0.9452; neighbours 3 Fe at 1.94–2.09 Å, 2 Li at 2.13–2.15 Å
O ×1 at 0.1028 0.2108 0.5071; neighbours 3 Fe at 1.92–1.95 Å, 1 Li at 1.97 Å
O ×1 at 0.9272 0.2481 0.0402; neighbours 3 Fe at 1.91–2.10 Å, 2 Li at 2.03–2.16 Å
O ×1 at 0.9365 0.7742 0.5049; neighbours 3 Fe at 1.84–2.12 Å, 1 Li at 2.09 Å
O ×1 at 0.5535 0.9634 0.7333; neighbours 3 Fe at 1.89–2.13 Å, 2 Li at 2.22–2.38 Å
O ×1 at 0.5982 0.5053 0.2146; neighbours 3 Fe at 1.91–2.05 Å, 1 Li at 1.99 Å
O ×1 at 0.3949 0.5160 0.7631; neighbours 3 Fe at 1.85–2.11 Å, 1 Li at 2.07 Å
O ×1 at 0.4195 0.0125 0.2835; neighbours 3 Fe at 1.82–2.16 Å, 2 Li at 2.22–2.39 Å
Volume 70.6 Å³ per formula unit, formation energy -259 kcal/mol

## Crystal structures (±0.05 eV per atom)

### Mg2Si
Space group P1 (No. 1), 12 atoms in the conventional cell
Cell: a = 5.171 Å, b = 6.941 Å, c = 7.783 Å, α = 111.75 °, β = 101.63 °, γ = 103.03 °
Mg ×1 at 0.1804 0.4514 0.7882; neighbours 3 Si at 2.77–3.08 Å, 8 Mg at 3.06–3.33 Å
Mg ×1 at 0.5573 0.1538 0.7094; neighbours 3 Si at 2.88–2.98 Å, 9 Mg at 3.04–3.28 Å
Mg ×1 at 0.6306 0.5566 0.5840; neighbours 5 Si at 2.73–3.04 Å, 8 Mg at 3.14–3.48 Å
Mg ×1 at 0.9483 0.3247 0.2669; neighbours 5 Si at 2.84–3.05 Å, 7 Mg at 2.98–3.48 Å
Mg ×1 at 0.9105 0.9691 0.4461; neighbours 3 Si at 2.85–3.00 Å, 8 Mg at 3.04–3.24 Å
Mg ×1 at 0.8269 0.6401 0.0344; neighbours 3 Si at 2.76–2.87 Å, 8 Mg at 3.04–3.52 Å
Mg ×1 at 0.3896 0.0725 0.2530; neighbours 3 Si at 2.61–2.78 Å, 8 Mg at 2.98–3.28 Å
Mg ×1 at 0.0565 0.0440 0.8781; neighbours 4 Si at 2.70–2.99 Å, 8 Mg at 2.99–3.52 Å
Si ×1 at 0.4500 0.4241 0.1654; neighbours 1 Si at 2.43 Å, 7 Mg at 2.73–3.08 Å
Si ×1 at 0.5535 0.8948 0.9259; neighbours 1 Si at 2.49 Å, 8 Mg at 2.73–3.05 Å
Si ×1 at 0.1737 0.7287 0.6082; neighbours 2 Si at 2.38–2.49 Å, 7 Mg at 2.70–2.89 Å
Si ×1 at 0.3220 0.7398 0.3403; neighbours 2 Si at 2.38–2.43 Å, 7 Mg at 2.61–3.04 Å
Volume 60.0 Å³ per formula unit, formation energy 0.10 eV per formula unit

### Mg30CrNbO32
Space group P4/mmm (No. 123), 64 atoms in the conventional cell
Cell: a = 8.402 Å, c = 8.465 Å
Mg ×2 at 0.5000 0.0000 0.0000; neighbours 6 O at 2.00–2.13 Å
Mg ×1 at 0.5000 0.5000 0.5000; neighbours 6 O at 2.02–2.11 Å
Mg ×2 at 0.5000 0.0000 0.5000; neighbours 6 O at 2.08–2.11 Å
Mg ×1 at 0.0000 0.0000 0.5000; neighbours 6 O at 1.99–2.12 Å
Mg ×4 at 0.7518 0.7518 0.0000; neighbours 6 O at 2.09–2.12 Å
Mg ×4 at 0.7501 0.7501 0.5000; neighbours 6 O at 2.10–2.12 Å
Mg ×8 at 0.5000 0.7525 0.2525; neighbours 6 O at 2.08–2.14 Å
Mg ×8 at 0.0000 0.7508 0.2522; neighbours 6 O at 2.10–2.13 Å
Nb ×1 at 0.5000 0.5000 0.0000; neighbours 6 O at 2.20 Å
Cr ×1 at 0.0000 0.0000 0.0000; neighbours 6 O at 2.10–2.24 Å
O ×2 at 0.5000 0.5000 0.2611; neighbours 5 Mg at 2.02–2.12 Å, 1 Nb at 2.21 Å
O ×4 at 0.5000 0.0000 0.2511; neighbours 6 Mg at 2.08–2.13 Å
O ×2 at 0.0000 0.0000 0.2645; neighbours 5 Mg at 1.99–2.10 Å, 1 Cr at 2.24 Å
O ×8 at 0.7499 0.7499 0.2494; neighbours 6 Mg at 2.10–2.12 Å
O ×4 at 0.5000 0.7617 0.0000; neighbours 5 Mg at 2.00–2.14 Å, 1 Nb at 2.20 Å
O ×4 at 0.0000 0.7506 0.0000; neighbours 5 Mg at 2.09–2.13 Å, 1 Cr at 2.10 Å
O ×4 at 0.5000 0.7510 0.5000; neighbours 6 Mg at 2.09–2.11 Å
O ×4 at 0.0000 0.7478 0.5000; neighbours 6 Mg at 2.08–2.12 Å
Volume 597.6 Å³ per formula unit, formation energy -191.83 eV per formula unit

### MgFe4H4O8
Space group I4/m (No. 87), 34 atoms in the conventional cell
Cell: a = 10.539 Å, c = 3.036 Å
Mg ×2 at 0.0000 0.0000 0.5000; neighbours 2 Mg at 3.04 Å
Fe ×8 at 0.8552 0.3512 0.0000; neighbours 6 O at 1.93–2.13 Å
H ×8 at 0.3378 0.5859 0.5000; neighbours 1 O at 0.97 Å
O ×8 at 0.2861 0.6616 0.5000; neighbours 1 H at 0.97 Å, 3 Fe at 2.13 Å
O ×8 at 0.8292 0.5325 0.0000; neighbours 3 Fe at 1.93 Å
Volume 168.6 Å³ per formula unit, formation energy -22.02 eV per formula unit

### Gd4Mo7O27
Space group C2/c (No. 15), 304 atoms in the conventional cell
Cell: a = 22.833 Å, b = 14.661 Å, c = 14.311 Å, β = 105.04 °
Gd ×8 at 0.8777 0.3079 0.5634; neighbours 8 O at 2.30–2.45 Å
Gd ×8 at 0.1109 0.4402 0.1452; neighbours 8 O at 2.34–2.46 Å
Gd ×8 at 0.8799 0.1948 0.0660; neighbours 7 O at 2.27–2.42 Å
Gd ×8 at 0.3857 0.4414 0.3568; neighbours 8 O at 2.34–2.62 Å
Mo ×8 at 0.2352 0.5979 0.2984; neighbours 4 O at 1.73–1.85 Å
Mo ×8 at 0.7301 0.3795 0.3865; neighbours 4 O at 1.71–1.83 Å
Mo ×8 at 0.9382 0.8068 0.8549; neighbours 4 O at 1.75–1.80 Å
Mo ×8 at 0.7549 0.3031 0.1655; neighbours 5 O at 1.73–2.32 Å
Mo ×8 at 0.0614 0.6949 0.1445; neighbours 4 O at 1.74–1.81 Å
Mo ×8 at 0.4308 0.5509 0.6019; neighbours 4 O at 1.74–1.84 Å
Mo ×8 at 0.9300 0.5543 0.6004; neighbours 4 O at 1.74–1.81 Å
O ×8 at 0.9208 0.4761 0.2139; neighbours 1 Mo at 1.75 Å, 1 Gd at 2.37 Å
O ×8 at 0.9836 0.2968 0.6314; neighbours 1 Mo at 1.74 Å, 1 Gd at 2.36 Å
O ×8 at 0.8048 0.5387 0.3038; neighbours 1 Mo at 1.74 Å, 1 Gd at 2.37 Å
O ×8 at 0.8138 0.3770 0.2143; neighbours 1 Mo at 1.73 Å, 1 Gd at 2.46 Å
O ×8 at 0.8046 0.5952 0.1136; neighbours 1 Mo at 1.73 Å, 1 Gd at 2.44 Å
O ×8 at 0.4081 0.4494 0.5258; neighbours 1 Mo at 1.84 Å, 2 Gd at 2.33–2.34 Å
O ×8 at 0.9943 0.4165 0.3871; neighbours 1 Mo at 1.74 Å, 1 Gd at 2.35 Å
O ×8 at 0.1023 0.8045 0.7676; neighbours 1 Mo at 1.76 Å, 1 Gd at 2.31 Å
O ×8 at 0.3006 0.6205 0.7446; neighbours 2 Mo at 1.83–2.32 Å, 1 Gd at 2.36 Å
O ×8 at 0.1883 0.3740 0.0810; neighbours 1 Mo at 1.80 Å, 2 Gd at 2.40–2.42 Å
O ×8 at 0.7037 0.4742 0.4320; neighbours 1 Mo at 1.71 Å
O ×8 at 0.2147 0.2275 0.4027; neighbours 1 Mo at 1.74 Å, 1 Gd at 2.37 Å
O ×8 at 0.7957 0.2181 0.5671; neighbours 1 Mo at 1.74 Å, 1 Gd at 2.30 Å
O ×8 at 0.1024 0.2962 0.7661; neighbours 1 Mo at 1.75 Å, 1 Gd at 2.37 Å
O ×8 at 0.9108 0.4535 0.5258; neighbours 1 Mo at 1.81 Å, 2 Gd at 2.37 Å
O ×8 at 0.0755 0.4123 0.5999; neighbours 1 Mo at 1.76 Å, 1 Gd at 2.34 Å
O ×8 at 0.1022 0.8457 0.4416; neighbours 1 Mo at 1.74 Å, 1 Gd at 2.30 Å
O ×8 at 0.9103 0.2851 0.4151; neighbours 1 Mo at 1.80 Å, 2 Gd at 2.44 Å
O ×8 at 0.5871 0.4717 0.2882; neighbours 1 Mo at 1.76 Å, 1 Gd at 2.36 Å
O ×8 at 0.0720 0.0860 0.0986; neighbours 1 Mo at 1.75 Å, 1 Gd at 2.35 Å
O ×8 at 0.9841 0.7913 0.6315; neighbours 1 Mo at 1.75 Å, 1 Gd at 2.33 Å
O ×8 at 0.3056 0.3532 0.4238; neighbours 1 Mo at 1.78 Å, 2 Gd at 2.39–2.62 Å
O ×8 at 0.9131 0.7869 0.4193; neighbours 1 Mo at 1.81 Å, 2 Gd at 2.42–2.46 Å
O ×8 at 0.1164 0.3495 0.4395; neighbours 1 Mo at 1.77 Å, 1 Gd at 2.27 Å
O ×8 at 0.7541 0.2834 0.7387; neighbours 2 Mo at 1.85–1.92 Å
O ×8 at 0.6941 0.4525 0.6573; neighbours 1 Mo at 1.74 Å, 1 Gd at 2.36 Å
O ×8 at 0.0084 0.9308 0.1221; neighbours 1 Mo at 1.74 Å, 1 Gd at 2.36 Å
Volume 578.3 Å³ per formula unit, formation energy -96.66 eV per formula unit